Crystal structure (computed, from a machine-learned potential, ±1.2 kcal/mol per atom)

LaFeNi8Ge4
Space group Fmm2 (No. 42), 112 atoms in the conventional cell
Cell: a = 11.217 Å, b = 11.283 Å, c = 11.759 Å
La ×8 at 0.7500 0.2500 0.7504
Fe ×8 at 0.8826 0.5000 0.8223
Ni ×16 at 0.6139 0.8175 0.5000
Ni ×16 at 0.8184 0.6135 0.9987
Ni ×4 at 0.5000 0.5000 0.9998
Ni ×4 at 0.5000 0.5000 0.5023
Ni ×8 at 0.5000 0.3790 0.8183
Ni ×8 at 0.6260 0.5000 0.6810
Ni ×8 at 0.0000 0.6235 0.6797
Ge ×8 at 0.3270 0.5000 0.8786
Ge ×8 at 0.0000 0.3214 0.8781
Ge ×8 at 0.1734 0.5000 0.6203
Ge ×8 at 0.5000 0.6732 0.6227
Volume 186.0 Å³ per formula unit, formation energy -135 kcal/mol